Solid-state reactions, energies at 0 K (computed)

BeBr2 + CdSe = BeSe + CdBr2   -0.09 ± 0.15 eV
3 Ag2S + 2 GaBr3 = 6 AgBr + Ga2S3   -1.51 ± 0.4 eV
2 BeO + ZrTe2 = 2 BeTe + ZrO2   2.11 ± 0.2 eV

3 BeBr2 + Sc2S3 = 3 BeS + 2 ScBr3
Formation energies (eV): BeBr2 -3.672; Sc2S3 -11.074; BeS -2.671; ScBr3 -7.370.
ΔE = 3×(-2.671) + 2×(-7.370) − 3×(-3.672) − 1×(-11.074) ≈ -0.66 ± 0.3 eV

3 BeSe + Al2S3 = 3 BeS + Al2Se3
Formation energies (eV): BeSe -2.106; Al2S3 -6.615; BeS -2.671; Al2Se3 -5.270.
ΔE = 3×(-2.671) + 1×(-5.270) − 3×(-2.106) − 1×(-6.615) ≈ -0.35 ± 0.3 eV

Mixtures of solids and their lowest-energy products at 0 K

BeBr2 + Cu: no products of lower energy found
NdCl3 + YCl3: no products of lower energy found
GeTe + OsTe2: no products of lower energy found
RuF4 + 2 Ba = Ru + 2 BaF2   -16.93 ± 0.14 eV